# Relaxed crystal structure (calculated, machine-learned potential, ±1.2 kcal/mol per atom)

SrMg6Cr
Space group Amm2 (No. 38), 16 atoms in the conventional cell
Cell: a = 5.072 Å, b = 6.428 Å, c = 12.463 Å
Sr ×2 at 0.0000 0.5000 0.3055; neighbours 10 Mg at 3.27–3.69 Å, 2 Cr at 3.31 Å
Mg ×4 at 0.0000 0.2478 0.0727; neighbours 7 Mg at 3.06–3.32 Å, 2 Cr at 3.11 Å, 2 Sr at 3.32–3.69 Å
Mg ×2 at 0.0000 0.0000 0.3549; neighbours 8 Mg at 3.16–3.28 Å, 2 Sr at 3.27 Å
Mg ×4 at 0.5000 0.7520 0.4352; neighbours 1 Cr at 2.96 Å, 7 Mg at 3.06–3.46 Å, 2 Sr at 3.42 Å
Mg ×2 at 0.5000 0.0000 0.1883; neighbours 8 Mg at 3.28–3.46 Å, 2 Cr at 3.28 Å
Cr ×2 at 0.5000 0.5000 0.1354; neighbours 8 Mg at 2.96–3.28 Å, 2 Sr at 3.31 Å
Volume 203.2 Å³ per formula unit, formation energy 38 kcal/mol


# Relaxed crystal structure (±0.05 eV/atom)

Mg14TiCr
Space group Amm2 (No. 38), 32 atoms in the conventional cell
Cell: a = 10.081 Å, b = 6.264 Å, c = 10.943 Å
Mg ×2 at 0.0000 0.5000 0.6657; neighbours 12 Mg at 3.12–3.17 Å
Mg ×2 at 0.0000 0.0000 0.6663; neighbours 12 Mg at 3.13–3.18 Å
Mg ×4 at 0.5000 0.7539 0.4178; neighbours 8 Mg at 3.04–3.18 Å, 2 Ti at 3.12–3.18 Å, 2 Cr at 3.13–3.18 Å
Mg ×4 at 0.0000 0.7491 0.4170; neighbours 12 Mg at 3.12–3.20 Å
Mg ×8 at 0.2599 0.7488 0.5856; neighbours 1 Cr at 3.02 Å, 1 Ti at 3.02 Å, 10 Mg at 3.04–3.21 Å
Mg ×4 at 0.2529 0.0000 0.3296; neighbours 1 Ti at 3.05 Å, 11 Mg at 3.08–3.21 Å
Mg ×4 at 0.2580 0.5000 0.3295; neighbours 1 Cr at 3.02 Å, 11 Mg at 3.07–3.21 Å
Ti ×2 at 0.5000 0.5000 0.6695; neighbours 10 Mg at 3.02–3.18 Å, 2 Cr at 3.13 Å
Cr ×2 at 0.5000 0.0000 0.6662; neighbours 10 Mg at 3.02–3.18 Å, 2 Ti at 3.13 Å
Volume 345.5 Å³ per formula unit, formation energy 0.104 eV/atom